# Mixtures of solids and their lowest-energy products at 0 K (computed, machine-learned potential)

Lu2O3 + MnO: no products of lower energy found

Gd2Se3 + Bi: no products of lower energy found

8 PtSe2 + 8 Ce = 3 Pt + 4 Ce2Se3 + Pt5Se4
Formation energies (kJ/mol): PtSe2 -113.5; Ce 0.0; Pt 0.0; Ce2Se3 -1085.3; Pt5Se4 -247.4.
ΔE = 3×(0.0) + 4×(-1085.3) + 1×(-247.4) − 8×(-113.5) − 8×(0.0) ≈ -3681 ± 120 kJ/mol

FeCl2 + GaCl3: no products of lower energy found

2 PuS2 + Rb2S = Pu2S3 + 2 RbS
Formation energies (kJ/mol): PuS2 -522; Rb2S -351; Pu2S3 -1049; RbS -216.
ΔE = 1×(-1049) + 2×(-216) − 2×(-522) − 1×(-351) = -86 ± 20 kJ/mol

Gd2O3 + Sm2O3: no products of lower energy found

Sm2O3 + Ac: no products of lower energy found

19 HfS2 + 38 Be = Be17Hf2 + 21 BeS + 17 HfS
Formation energies (kJ/mol): HfS2 -515.1; Be 0.0; Be17Hf2 -434.2; BeS -257.7; HfS -336.6.
ΔE = 1×(-434.2) + 21×(-257.7) + 17×(-336.6) − 19×(-515.1) − 38×(0.0) ≈ -1781 ± 130 kJ/mol

SnI2 + Ir: no products of lower energy found

Yb2S3 + GeS2: no products of lower energy found

---

GeBr4 + EuBr3: no products of lower energy found

2 VCl5 + 3 Ni → 3 NiCl2 + 2 VCl2
Formation energies (kcal/mol): VCl5 -143.2; Ni 0.0; NiCl2 -74.7; VCl2 -111.1.
ΔE = 3×(-74.7) + 2×(-111.1) − 2×(-143.2) − 3×(0.0) ≈ -160 ± 7 kcal/mol

Sb2O5 + 3 Li2O → 2 Li3SbO4
Formation energies (kcal/mol): Sb2O5 -243; Li2O -144; Li3SbO4 -391.
ΔE = 2×(-391) − 1×(-243) − 3×(-144) = -107 ± 6 kcal/mol

Co2S3 + 6 Na → 2 Co + 3 Na2S
Formation energies (kcal/mol): Co2S3 -60; Na 0; Co 0; Na2S -89.
ΔE = 2×(0) + 3×(-89) − 1×(-60) − 6×(0) = -207 ± 9 kcal/mol

---

Tc2O7 + Y2O3: no products of lower energy found
Rh2S3 + 5 Sn = 2 RhSn + 3 SnS   -238 ± 30 kJ/mol
PdI2 + 2 Cs = Pd + 2 CsI   -620 ± 10 kJ/mol
CeSe2 + USe3: no products of lower energy found
FeCl2 + HfCl4 = FeHfCl6   -11 ± 6 kJ/mol
BeF2 + Co: no products of lower energy found
Lu2Te3 + Na2Te: no products of lower energy found
LuCl3 + 3 Cs = Lu + 3 CsCl   -379 ± 13 kJ/mol

---

GeSe2 + MoSe2: no products of lower energy found
Pm2O3 + ZrO2: no products of lower energy found
PdTe + W: no products of lower energy found
CrCl3 + PbCl2: no products of lower energy found